## AsP polymorphs (computed, machine-learned potential, ±7 meV/atom)

1) R3m, 37.6 Å³ per formula unit, energy above the lowest 39 meV/atom; a = 3.593 Å, c = 10.101 Å
   As (0.667, 0.333, 0.561): 3 P at 2.41 Å
   P (0.333, 0.667, 0.439): 3 As at 2.41 Å
2) C2/m, 41.1 Å³ per formula unit, energy above the lowest 0 meV/atom; a = 10.640 Å, b = 3.490 Å, c = 4.433 Å, β = 91.4 °
   As (0.612, 0.000, 0.090): 2 P at 2.36 Å, 1 As at 2.50 Å
   P (0.899, 0.000, 0.553): 1 P at 2.21 Å, 2 As at 2.36 Å

## Rb3As7 polymorphs

1) Pbca, 330.6 Å³ per formula unit, energy above the lowest 0 meV/atom
   Rb: 9 to 10 As at 3.40–4.22 Å, 4 to 7 Rb at 4.08–5.30 Å
   As: 2 to 3 As at 2.35–2.54 Å, 2 to 5 Rb at 3.40–4.22 Å
2) P2_1/c, 324.7 Å³ per formula unit, energy above the lowest 2 meV/atom
   Rb: 7 to 11 As at 3.39–4.18 Å, 5 to 6 Rb at 3.91–5.36 Å
   As: 2 to 3 As at 2.35–2.53 Å, 3 to 5 Rb at 3.39–4.18 Å

## Rb2XAsCl6 (Fm-3m), X = Na, K and Cs (±0.03 eV per atom)

| compound | a (Å) | volume per formula unit (Å³) | X–Cl distance (Å) | formation energy from the elements (eV per formula unit) |
| --- | --- | --- | --- | --- |
| Rb2NaAsCl6 | 10.266 | 270.5 | 2.67 | -16.50 |
| Rb2KAsCl6 | 10.696 | 306.0 | 2.89 | -16.39 |
| Rb2CsAsCl6 | 11.217 | 352.9 | 3.14 | -15.87 |

## Crystal structures (±0.05 eV/atom)

### Rb3As
Space group P6_3/mmc (No. 194), 8 atoms in the conventional cell
Cell: a = 6.012 Å, c = 10.631 Å
Rb ×4 at 0.3333 0.6667 0.5810; neighbours 4 As at 3.52–3.91 Å, 10 Rb at 3.59–4.94 Å
Rb ×2 at 0.0000 0.0000 0.7500; neighbours 3 As at 3.47 Å, 14 Rb at 3.91–5.32 Å
As ×2 at 0.6667 0.3333 0.7500; neighbours 11 Rb at 3.47–3.91 Å
Volume 166.3 Å³ per formula unit, formation energy -0.355 eV/atom

### Tb2Mn3Al
Space group R-3m (No. 166), 18 atoms in the conventional cell
Cell: a = 5.515 Å, c = 13.434 Å
Tb ×6 at 0.3333 0.6667 0.2907; neighbours 9 Mn at 3.22 Å, 3 Al at 3.24 Å, 4 Tb at 3.33–3.38 Å
Mn ×9 at 0.1667 0.8333 0.8333; neighbours 2 Al at 2.75 Å, 4 Mn at 2.76 Å, 6 Tb at 3.22 Å
Al ×3 at 0.0000 0.0000 0.0000; neighbours 6 Mn at 2.75 Å, 6 Tb at 3.24 Å
Volume 117.9 Å³ per formula unit, formation energy -0.173 eV/atom

### Na2TiSiGeP2O12
Space group P1 (No. 1), 114 atoms in the conventional cell
Cell: a = 8.484 Å, b = 8.498 Å, c = 21.439 Å, α = 89.83 °, β = 89.64 °, γ = 60.18 °
Na: neighbours 6 to 8 O at 2.23–3.03 Å
Ti: neighbours 6 O at 1.78–2.08 Å
Si: neighbours 4 O at 1.59–1.64 Å
Ge: neighbours 6 O at 1.77–1.99 Å
P: neighbours 4 O at 1.51–1.55 Å
O: neighbours 0 to 1 P at 1.51–1.55 Å, 0 to 1 Ti at 1.78–2.08 Å, 0 to 2 Na at 2.23–3.03 Å, 0 to 1 Si at 1.59–1.64 Å, 0 to 1 Ge at 1.77–1.99 Å
Volume 223.5 Å³ per formula unit, formation energy -2.646 eV/atom

### Sm2Fe3Si5
Space group P4/mnc (No. 128), 40 atoms in the conventional cell
Cell: a = 10.430 Å, c = 5.538 Å
Sm ×8 at 0.0700 0.2355 0.5000; neighbours 9 Si at 2.79–3.06 Å, 7 Fe at 3.11–3.55 Å, 4 Sm at 3.62–3.99 Å
Fe ×8 at 0.3770 0.3544 0.5000; neighbours 6 Si at 2.35–2.44 Å, 2 Fe at 2.81 Å, 5 Sm at 3.11–3.55 Å
Fe ×4 at 0.0000 0.5000 0.2500; neighbours 6 Si at 2.34–2.60 Å, 2 Fe at 2.77 Å, 4 Sm at 3.17 Å
Si ×8 at 0.1766 0.6766 0.2500; neighbours 3 Fe at 2.38–2.60 Å, 2 Si at 2.48 Å, 4 Sm at 3.05 Å
Si ×4 at 0.0000 0.0000 0.2254; neighbours 4 Fe at 2.35 Å, 1 Si at 2.50 Å, 4 Sm at 2.98 Å
Si ×8 at 0.1793 0.4793 0.5000; neighbours 4 Fe at 2.34–2.44 Å, 2 Si at 2.48 Å, 3 Sm at 2.79–2.95 Å
Volume 150.6 Å³ per formula unit, formation energy -0.627 eV/atom

## Rb3AsF6 polymorphs (±6 kJ/mol)

A) Fm-3m, 198.1 Å³ per formula unit, relative energy 0.0 kJ/mol
   Rb: 12 F at 3.28 Å
   Rb: 6 F at 2.59 Å
   As: 6 F at 2.03 Å
   F: 1 As at 2.03 Å, 5 Rb at 2.59–3.28 Å
B) R3m, 328.3 Å³ per formula unit, relative energy 23.4 kJ/mol
   Rb: 6 F at 2.67–3.23 Å
   As: 3 F at 1.81 Å
   F: 3 Rb at 2.67–2.75 Å
   F: 1 As at 1.81 Å, 3 Rb at 2.90–3.23 Å

## Rb2KAsT6 (Fm-3m), T = F, Cl, Br and I (±0.7 kcal/mol per atom)

compound,a (Å),volume per formula unit (Å³),formation energy (kcal/mol)
Rb2KAsF6,9.024,183.7,-606
Rb2KAsCl6,10.696,306.0,-378
Rb2KAsBr6,11.257,356.6,-307
Rb2KAsI6,12.094,442.2,-232